# Relaxed crystal structures (computed, from a machine-learned potential, ±3 kJ/mol per atom)

### Ba2NdTaO6
Space group Fm-3m (No. 225), 40 atoms in the conventional cell
Cell: a = 8.561 Å
Ba ×8 at 0.7500 0.7500 0.2500; neighbours 12 O at 3.03 Å
Nd ×4 at 0.5000 0.0000 0.0000; neighbours 6 O at 2.29 Å
Ta ×4 at 0.0000 0.0000 0.0000; neighbours 6 O at 1.99 Å
O ×24 at 0.2321 0.5000 0.5000; neighbours 1 Ta at 1.99 Å, 1 Nd at 2.29 Å, 4 Ba at 3.03 Å
Volume 156.8 Å³ per formula unit, formation energy −3319 kJ/mol

---

### BaNdTi4O12
Space group P4/mmm (No. 123), 18 atoms in the conventional cell
Cell: a = 5.430 Å, c = 7.821 Å
Ba ×1 at 0.5000 0.5000 0.0000; neighbours 12 O at 2.71–2.88 Å
Nd ×1 at 0.0000 0.0000 0.5000; neighbours 12 O at 2.60–2.71 Å
Ti ×4 at 0.0000 0.5000 0.7578; neighbours 6 O at 1.89–2.02 Å
O ×8 at 0.2446 0.2446 0.7305; neighbours 2 Ti at 1.93 Å, 1 Nd at 2.60 Å, 1 Ba at 2.88 Å
O ×2 at 0.0000 0.5000 0.5000; neighbours 2 Ti at 2.02 Å, 2 Nd at 2.71 Å
O ×2 at 0.0000 0.5000 0.0000; neighbours 2 Ti at 1.89 Å, 2 Ba at 2.71 Å
Volume 230.5 Å³ per formula unit, formation energy −4981 kJ/mol


# Relaxed crystal structures (±0.7 kcal/mol per atom)

Ba3NdV3O12
Space group P1 (No. 1), 38 atoms in the conventional cell
Cell: a = 5.626 Å, b = 9.372 Å, c = 11.440 Å, α = 86.06 °, β = 76.06 °, γ = 89.98 °
Ba ×1 at 0.9560 0.9853 0.9996; neighbours 11 O at 2.68–3.47 Å
Ba ×1 at 0.3476 0.3414 0.3323; neighbours 12 O at 2.64–3.42 Å
Ba ×1 at 0.6540 0.6884 0.6943; neighbours 9 O at 2.62–3.12 Å
Ba ×1 at 0.8016 0.0003 0.3984; neighbours 10 O at 2.53–2.97 Å
Ba ×1 at 0.1283 0.3368 0.7223; neighbours 10 O at 2.54–3.07 Å
Ba ×1 at 0.2021 0.9869 0.5979; neighbours 9 O at 2.61–3.04 Å
Nd ×1 at 0.5129 0.3561 0.9724; neighbours 7 O at 2.35–2.55 Å
Nd ×1 at 0.9527 0.6556 0.2346; neighbours 8 O at 2.32–3.29 Å
V ×1 at 0.9585 0.3312 0.1242; neighbours 4 O at 1.66–1.73 Å
V ×1 at 0.2655 0.6759 0.4571; neighbours 4 O at 1.68–1.73 Å
V ×1 at 0.5689 0.0383 0.7979; neighbours 4 O at 1.67–1.76 Å
V ×1 at 0.0568 0.6313 0.8898; neighbours 4 O at 1.69–1.73 Å
V ×1 at 0.4012 0.9808 0.2109; neighbours 4 O at 1.71–1.74 Å
V ×1 at 0.7443 0.3416 0.5183; neighbours 4 O at 1.69–1.76 Å
O ×1 at 0.5658 0.8975 0.8956; neighbours 1 V at 1.67 Å, 3 Ba at 2.88–3.47 Å
O ×1 at 0.9135 0.1992 0.2326; neighbours 1 V at 1.66 Å, 4 Ba at 2.53–3.42 Å
O ×1 at 0.2321 0.5230 0.5448; neighbours 1 V at 1.68 Å, 2 Ba at 2.54–3.01 Å
O ×1 at 0.4836 0.1236 0.1046; neighbours 1 V at 1.73 Å, 1 Nd at 2.55 Å, 2 Ba at 2.98–3.36 Å
O ×1 at 0.7998 0.4623 0.3891; neighbours 1 V at 1.76 Å, 1 Nd at 2.44 Å, 2 Ba at 3.01–3.22 Å
O ×1 at 0.1036 0.7664 0.7804; neighbours 1 V at 1.69 Å, 4 Ba at 2.79–3.30 Å
O ×1 at 0.8274 0.5218 0.8659; neighbours 1 V at 1.73 Å, 1 Nd at 2.39 Å, 2 Ba at 2.76–2.78 Å
O ×1 at 0.1428 0.8871 0.1981; neighbours 1 V at 1.74 Å, 1 Nd at 2.38 Å, 2 Ba at 2.82–2.88 Å
O ×1 at 0.5080 0.2273 0.5163; neighbours 1 V at 1.71 Å, 4 Ba at 2.64–3.01 Å
O ×1 at 0.3157 0.5279 0.8637; neighbours 1 V at 1.73 Å, 1 Nd at 2.40 Å, 2 Ba at 2.73–2.86 Å
O ×1 at 0.6502 0.8752 0.2086; neighbours 1 V at 1.71 Å, 1 Nd at 2.72 Å, 2 Ba at 2.72–2.84 Å
O ×1 at 0.9906 0.2334 0.5168; neighbours 1 V at 1.71 Å, 4 Ba at 2.68–2.97 Å
O ×1 at 0.9901 0.6988 0.0288; neighbours 1 V at 1.71 Å, 1 Nd at 2.32 Å, 1 Ba at 2.69 Å
O ×1 at 0.3287 0.0468 0.3506; neighbours 1 V at 1.71 Å, 4 Ba at 2.75–2.91 Å
O ×1 at 0.6758 0.4170 0.6521; neighbours 1 V at 1.69 Å, 3 Ba at 2.62–3.07 Å
O ×1 at 0.1817 0.4492 0.1418; neighbours 1 V at 1.73 Å, 2 Nd at 2.48–2.55 Å, 1 Ba at 2.70 Å
O ×1 at 0.4906 0.7797 0.4896; neighbours 1 V at 1.72 Å, 3 Ba at 2.69–2.80 Å
O ×1 at 0.7186 0.1816 0.8434; neighbours 1 V at 1.76 Å, 1 Nd at 2.39 Å, 2 Ba at 2.75–3.01 Å
O ×1 at 0.6935 0.4231 0.1262; neighbours 1 V at 1.72 Å, 2 Nd at 2.35–3.11 Å, 1 Ba at 2.73 Å
O ×1 at 0.0040 0.7741 0.4918; neighbours 1 V at 1.71 Å, 3 Ba at 2.68–2.77 Å, 1 Nd at 3.29 Å
O ×1 at 0.2738 0.0830 0.7959; neighbours 1 V at 1.72 Å, 3 Ba at 2.61–2.68 Å
O ×1 at 0.0850 0.2678 0.9865; neighbours 1 V at 1.71 Å, 1 Nd at 2.51 Å, 2 Ba at 2.73–3.00 Å
O ×1 at 0.3042 0.6288 0.3097; neighbours 1 V at 1.73 Å, 1 Nd at 2.35 Å, 1 Ba at 2.70 Å
O ×1 at 0.7003 0.9800 0.6572; neighbours 1 V at 1.73 Å, 4 Ba at 2.74–3.04 Å
Volume 292.0 Å³ per formula unit, formation energy -1345 kcal/mol

BaZnNd2O5
Space group I4/mcm (No. 140), 36 atoms in the conventional cell
Cell: a = 6.714 Å, c = 11.494 Å
Ba ×4 at 0.5000 0.5000 0.2500; neighbours 10 O at 2.87–2.91 Å
Nd ×8 at 0.6731 0.8269 0.0000; neighbours 8 O at 2.28–2.62 Å
Zn ×4 at 0.5000 0.0000 0.2500; neighbours 4 O at 1.95 Å
O ×16 at 0.6457 0.1457 0.1307; neighbours 1 Zn at 1.95 Å, 3 Nd at 2.28–2.62 Å, 2 Ba at 2.91 Å
O ×4 at 0.5000 0.5000 0.5000; neighbours 4 Nd at 2.48 Å, 2 Ba at 2.87 Å
Volume 129.5 Å³ per formula unit, formation energy -657 kcal/mol
Same arrangement of atoms: BaZnCe2S5, BaZnPr2S5, BaLa2MnS5, BaZnNd2S5

BaNdZr2O6
Space group Pm-3m (No. 221), 40 atoms in the conventional cell
Cell: a = 8.309 Å
Ba ×1 at 0.5000 0.5000 0.5000; neighbours 12 O at 2.98 Å
Ba ×3 at 0.5000 0.5000 0.0000; neighbours 12 O at 2.94–2.98 Å
Nd ×3 at 0.0000 0.5000 0.0000; neighbours 12 O at 2.90–2.94 Å
Nd ×1 at 0.0000 0.0000 0.0000; neighbours 12 O at 2.89 Å
Zr ×8 at 0.7515 0.7515 0.7515; neighbours 6 O at 2.06–2.09 Å
O ×12 at 0.7535 0.7535 0.5000; neighbours 2 Zr at 2.09 Å, 1 Nd at 2.90 Å, 3 Ba at 2.94–2.98 Å
O ×12 at 0.7537 0.7537 0.0000; neighbours 2 Zr at 2.06 Å, 3 Nd at 2.89–2.94 Å, 1 Ba at 2.98 Å
Volume 143.4 Å³ per formula unit, formation energy -814 kcal/mol

Ba9Nd2S12
Space group C2/m (No. 12), 46 atoms in the conventional cell
Cell: a = 7.639 Å, b = 13.229 Å, c = 14.507 Å, β = 100.11 °
Ba ×4 at 0.7585 0.0000 0.7386; neighbours 6 S at 3.03–3.23 Å
Ba ×2 at 0.5000 0.0000 0.0000; neighbours 6 S at 3.13–3.17 Å
Ba ×8 at 0.7603 0.8396 0.2617; neighbours 6 S at 3.03–3.22 Å
Ba ×4 at 0.5000 0.3305 0.0000; neighbours 6 S at 3.15–3.18 Å
Nd ×4 at 0.5000 0.8334 0.5000; neighbours 6 S at 2.88 Å
S ×4 at 0.4021 0.0000 0.6086; neighbours 2 Nd at 2.88 Å, 3 Ba at 3.03–3.22 Å
S ×4 at 0.1238 0.0000 0.8733; neighbours 6 Ba at 3.11–3.15 Å
S ×8 at 0.3532 0.3170 0.6086; neighbours 2 Nd at 2.88 Å, 3 Ba at 3.03–3.23 Å
S ×8 at 0.6225 0.8336 0.8670; neighbours 6 Ba at 3.15–3.18 Å
Volume 721.6 Å³ per formula unit, formation energy -1269 kcal/mol

BaNd2S4
Space group Pnma (No. 62), 28 atoms in the conventional cell
Cell: a = 11.948 Å, b = 4.178 Å, c = 14.729 Å
Ba ×4 at 0.2443 0.7500 0.6569; neighbours 8 S at 3.17–3.40 Å
Nd ×4 at 0.9070 0.7500 0.6032; neighbours 7 S at 2.76–3.61 Å
Nd ×4 at 0.9319 0.7500 0.1078; neighbours 6 S at 2.76–2.88 Å
S ×4 at 0.5049 0.7500 0.7186; neighbours 3 Nd at 2.76–2.87 Å, 2 Ba at 3.24–3.40 Å
S ×4 at 0.6410 0.7500 0.4868; neighbours 4 Nd at 2.86–3.61 Å, 2 Ba at 3.27 Å
S ×4 at 0.7195 0.7500 0.1810; neighbours 3 Nd at 2.76–2.82 Å, 2 Ba at 3.20 Å
S ×4 at 0.9333 0.7500 0.4167; neighbours 3 Nd at 2.76–2.84 Å, 2 Ba at 3.17 Å
Volume 183.8 Å³ per formula unit, formation energy -395 kcal/mol

BaNdSn2S6
Space group Pmc2_1 (No. 26), 40 atoms in the conventional cell
Cell: a = 3.977 Å, b = 19.895 Å, c = 11.852 Å
Ba ×2 at 0.5000 0.4208 0.3178; neighbours 9 S at 3.11–3.63 Å
Ba ×2 at 0.5000 0.1359 0.7526; neighbours 9 S at 3.22–3.39 Å
Nd ×2 at 0.5000 0.3783 0.6833; neighbours 8 S at 2.86–3.09 Å
Nd ×2 at 0.5000 0.9192 0.8747; neighbours 9 S at 2.84–3.60 Å
Sn ×2 at 0.5000 0.2461 0.0973; neighbours 8 S at 2.73–3.35 Å
Sn ×2 at 0.0000 0.4092 0.9930; neighbours 6 S at 2.49–2.64 Å
Sn ×2 at 0.0000 0.2506 0.5025; neighbours 5 S at 2.43–2.54 Å
Sn ×2 at 0.0000 0.9238 0.5505; neighbours 5 S at 2.42–2.57 Å
S ×2 at 0.5000 0.4852 0.0586; neighbours 2 Sn at 2.62 Å, 1 Nd at 3.09 Å, 2 Ba at 3.33–3.41 Å
S ×2 at 0.5000 0.3336 0.9203; neighbours 3 Sn at 2.64–2.73 Å, 1 Nd at 2.95 Å
S ×2 at 0.5000 0.9927 0.5974; neighbours 2 Sn at 2.48 Å, 2 Nd at 3.17–3.60 Å, 1 Ba at 3.39 Å
S ×2 at 0.5000 0.7581 0.8800; neighbours 3 Sn at 2.47–3.35 Å, 1 Nd at 3.21 Å, 1 Ba at 3.63 Å
S ×2 at 0.0000 0.4571 0.7952; neighbours 1 Sn at 2.53 Å, 2 Nd at 2.86 Å, 2 Ba at 3.15 Å
S ×2 at 0.0000 0.3781 0.5061; neighbours 1 Sn at 2.54 Å, 2 Nd at 2.89 Å, 2 Ba at 3.11 Å
S ×2 at 0.0000 0.3394 0.1670; neighbours 3 Sn at 2.49–2.84 Å, 2 Ba at 3.13 Å
S ×2 at 0.0000 0.2679 0.7057; neighbours 1 Sn at 2.43 Å, 2 Nd at 2.98 Å, 2 Ba at 3.34 Å
S ×2 at 0.0000 0.1824 0.9513; neighbours 3 Sn at 2.42–2.92 Å, 2 Ba at 3.22 Å
S ×2 at 0.0000 0.1262 0.5371; neighbours 1 Sn at 2.51 Å, 2 Nd at 2.91 Å, 2 Ba at 3.24 Å
S ×2 at 0.0000 0.0231 0.8532; neighbours 1 Sn at 2.57 Å, 2 Nd at 2.88 Å, 2 Ba at 3.23 Å
S ×2 at 0.0000 0.8621 0.7326; neighbours 3 Sn at 2.48–3.34 Å, 2 Nd at 2.84 Å
Volume 234.4 Å³ per formula unit, formation energy -330 kcal/mol